Relaxed crystal structures (computed, machine-learned potential, ±0.05 eV per atom)

MgSi2
Space group P1 (No. 1), 12 atoms in the conventional cell
Cell: a = 3.672 Å, b = 5.337 Å, c = 11.740 Å, α = 86.77 °, β = 86.10 °, γ = 85.00 °
Mg ×1 at 0.3301 0.2684 0.8986; neighbours 5 Si at 2.71–2.96 Å, 2 Mg at 3.32–3.44 Å
Mg ×1 at 0.2140 0.7396 0.0734; neighbours 6 Si at 2.69–2.96 Å, 4 Mg at 3.27–3.44 Å
Mg ×1 at 0.6502 0.9284 0.2854; neighbours 6 Si at 2.77–2.98 Å, 2 Mg at 3.27–3.30 Å
Mg ×1 at 0.7916 0.5668 0.6606; neighbours 9 Si at 2.78–3.09 Å
Si ×1 at 0.6926 0.4311 0.2101; neighbours 3 Si at 2.35–2.40 Å, 4 Mg at 2.79–2.96 Å
Si ×1 at 0.2611 0.8327 0.7969; neighbours 3 Si at 2.33–2.36 Å, 3 Mg at 2.71–2.93 Å
Si ×1 at 0.8839 0.0684 0.5362; neighbours 4 Si at 2.36–2.42 Å, 2 Mg at 3.01–3.09 Å
Si ×1 at 0.6919 0.4301 0.4144; neighbours 4 Si at 2.33–2.42 Å, 2 Mg at 2.98–3.07 Å
Si ×1 at 0.7621 0.6672 0.8980; neighbours 2 Si at 2.33 Å, 5 Mg at 2.76–2.86 Å
Si ×1 at 0.2307 0.2194 0.1318; neighbours 2 Si at 2.35–2.38 Å, 4 Mg at 2.69–2.82 Å
Si ×1 at 0.1409 0.7017 0.4405; neighbours 3 Si at 2.33–2.40 Å, 3 Mg at 2.80–2.89 Å
Si ×1 at 0.3461 0.1557 0.6546; neighbours 3 Si at 2.36 Å, 3 Mg at 2.86–2.96 Å
Volume 57.1 Å³ per formula unit, formation energy 0.36 eV per formula unit

---

TiAl2
Space group Cmmm (No. 65), 12 atoms in the conventional cell
Cell: a = 3.917 Å, b = 12.121 Å, c = 3.987 Å
Ti ×4 at 0.0000 0.3442 0.0000; neighbours 10 Al at 2.72–2.88 Å, 7 Ti at 3.01–3.99 Å
Al ×2 at 0.5000 0.5000 0.0000; neighbours 4 Ti at 2.72 Å, 8 Al at 2.79–2.89 Å
Al ×2 at 0.5000 0.0000 0.5000; neighbours 4 Ti at 2.75 Å, 8 Al at 2.79–2.87 Å
Al ×4 at 0.0000 0.1728 0.5000; neighbours 6 Al at 2.71–2.89 Å, 6 Ti at 2.80–2.88 Å
Volume 47.3 Å³ per formula unit, formation energy −1.30 eV per formula unit

---

K2NaAuF6
Space group Fm-3m (No. 225), 40 atoms in the conventional cell
Cell: a = 8.513 Å
K ×8 at 0.2500 0.7500 0.2500; neighbours 12 F at 3.01 Å
Na ×4 at 0.0000 0.0000 0.0000; neighbours 6 F at 2.18 Å
Au ×4 at 0.5000 0.0000 0.0000; neighbours 6 F at 2.08 Å
F ×24 at 0.0000 0.0000 0.7440; neighbours 1 Au at 2.08 Å, 1 Na at 2.18 Å, 4 K at 3.01 Å
Volume 154.2 Å³ per formula unit, formation energy −21.82 eV per formula unit

---

CuGd2O4
Space group Cmce (No. 64), 28 atoms in the conventional cell
Cell: a = 11.774 Å, b = 5.487 Å, c = 5.486 Å
Gd ×8 at 0.6497 0.5000 0.5000; neighbours 8 O at 2.25–2.78 Å
Cu ×4 at 0.5000 0.5000 0.0000; neighbours 4 O at 1.95 Å
O ×8 at 0.7500 0.7436 0.7500; neighbours 4 Gd at 2.25–2.29 Å
O ×8 at 0.5000 0.2780 0.7225; neighbours 2 Cu at 1.95 Å, 4 Gd at 2.47–2.78 Å
Volume 88.6 Å³ per formula unit, formation energy −20.83 eV per formula unit